Crystal structure (calculated, machine-learned potential, ±1.2 kcal/mol per atom)

C3H10ClNO
Space group Pnma (No. 62), 64 atoms in the conventional cell
Cell: a = 14.037 Å, b = 7.418 Å, c = 5.322 Å
H ×8 at 0.5640 0.8712 0.2925
H ×8 at 0.9213 0.0870 0.2343
H ×4 at 0.7201 0.2500 0.5545
H ×8 at 0.6441 0.4693 0.9730
H ×4 at 0.5044 0.2500 0.9364
H ×8 at 0.2936 0.0894 0.2693
C ×8 at 0.6431 0.5851 0.8479
C ×4 at 0.5595 0.7500 0.1789
N ×4 at 0.8575 0.2500 0.5064
Cl ×4 at 0.6016 0.2500 0.3586
O ×4 at 0.2226 0.7500 0.3331
Volume 138.5 Å³ per formula unit, formation energy -112 kcal/mol